Lowest-energy products of mixtures of solids, 0 K (calculated, from a machine-learned potential)

3 NiCl2 + 2 Ce → 3 Ni + 2 CeCl3   -1180 ± 20 kJ/mol
CeCl3 + Cr: no products of lower energy found
CCl3 + PdCl2: no products of lower energy found

* * *

3 VF5 + W = 3 VF3 + WF6   -936 ± 40 kJ/mol
B2S3 + Sm2S3: no products of lower energy found
HoF3 + PrF3: no products of lower energy found

* * *

HgS + Co2S3: no products of lower energy found

Dy2O3 + Sc2O3 ⟶ 2 DyScO3
Formation energies (kJ/mol): Dy2O3 -1871.3; Sc2O3 -1922.5; DyScO3 -1898.4.
ΔE = 2×(-1898.4) − 1×(-1871.3) − 1×(-1922.5) ≈ -3 ± 16 kJ/mol

SnCl2 + UCl6 ⟶ SnCl4 + UCl4
Formation energies (kJ/mol): SnCl2 -334.0; UCl6 -1092.5; SnCl4 -547.4; UCl4 -1032.5.
ΔE = 1×(-547.4) + 1×(-1032.5) − 1×(-334.0) − 1×(-1092.5) ≈ -153 ± 7 kJ/mol

GaF3 + Lu ⟶ Ga + LuF3
Formation energies (kJ/mol): GaF3 -1135; Lu 0; Ga 0; LuF3 -1683.
ΔE = 1×(0) + 1×(-1683) − 1×(-1135) − 1×(0) = -548 ± 10 kJ/mol

* * *

MnS + 2 Li → Mn + Li2S   -2.37 ± 0.14 eV
DyBr3 + CoBr2: no products of lower energy found
CdS + Rh: no products of lower energy found
PbO2 + ZnO: no products of lower energy found
La2S3 + CuS → LaS2 + CuLaS2   -0.28 ± 0.16 eV
3 OsO2 + 4 Y → 3 Os + 2 Y2O3   -31.02 ± 0.3 eV
3 ReCl4 + 4 Cr → 3 Re + 4 CrCl3   -12.32 ± 0.4 eV
3 ZrCl4 + 4 Nd → 3 Zr + 4 NdCl3   -12.28 ± 0.4 eV
3 MoSe2 + 4 La → 3 Mo + 2 La2Se3   -16.16 ± 0.5 eV
TlF + SbF5 → TlSbF6   -1.70 ± 0.06 eV

* * *

Cr2Se3 + PdSe: no products of lower energy found

2 Ta3N5 + 7 Eu → 7 EuN + 3 Ta2N
Formation energies (kJ/mol): Ta3N5 -811.6; Eu 0.0; EuN -237.2; Ta2N -287.9.
ΔE = 7×(-237.2) + 3×(-287.9) − 2×(-811.6) − 7×(0.0) ≈ -901 ± 190 kJ/mol

NiO + UO3: no products of lower energy found

RuSe2 + WSe2: no products of lower energy found

ScCl3 + Nb: no products of lower energy found

Nb2O5 + IrO2: no products of lower energy found

* * *

3 IrTe2 + 4 Hf = HfIr3 + 3 HfTe2   -9.20 ± 0.5 eV
PaBr5 + 5 Rb = Pa + 5 RbBr   -10.86 ± 0.2 eV
CeF3 + CrF3: no products of lower energy found